# Average Ca voltages between lowest structures, 0 K (computed, ±0.13 V)

composition without Ca,step,Ca per unit of it,voltage against Ca metal (V)
Mn3O4,Mn3O4 to CaMn3O4,0 to 1,2.02
Mn3P4O14,Mn3P4O14 to CaMn3P4O14,0 to 1,4.31
Mn7O12,Mn7O12 to CaMn7O12,0 to 1,3.62
MoO2,MoO2 to CaMo4O8,0 to 0.25,2.11
MoO2,CaMo4O8 to CaMo2O4,0.25 to 0.5,2.08

---

# Reactions of N2O5 with oxides of the lanthanides (±20 kJ/mol)

element,reaction,energy per formula unit of product (kJ/mol)
La,La2O3 + N2O5 = 2 LaNO4,−103
Nd,Nd2O3 + N2O5 = 2 NdNO4,8
Ho,Ho2O3 + N2O5 = 2 HoNO4,−65

---

# Relaxed crystal structures (±0.03 eV per atom)

### Na3Mg2Nb2P5SO24
Space group P1 (No. 1), 111 atoms in the conventional cell
Cell: a = 8.655 Å, b = 8.657 Å, c = 21.805 Å, α = 89.61 °, β = 89.83 °, γ = 60.05 °
Na: neighbours 6 to 8 O at 2.29–2.97 Å
Mg: neighbours 6 O at 1.92–2.17 Å
Nb: neighbours 6 O at 1.87–2.13 Å
P: neighbours 4 O at 1.47–1.63 Å
S: neighbours 4 O at 1.43–1.51 Å
O: neighbours 0 to 1 P at 1.47–1.63 Å, 0 to 1 Nb at 1.87–2.13 Å, 0 to 1 S at 1.43–1.51 Å, 0 to 2 Na at 2.29–2.97 Å, 0 to 1 Mg at 1.92–2.17 Å
Volume 471.8 Å³ per formula unit, formation energy -95.77 eV per formula unit

---

### Mg2CrNb2O8
Space group P-1 (No. 2), 26 atoms in the conventional cell
Cell: a = 5.118 Å, b = 5.973 Å, c = 9.889 Å, α = 105.52 °, β = 90.56 °, γ = 90.88 °
Mg ×2 at 0.2540 0.1291 0.5423
Mg ×2 at 0.2477 0.5865 0.4564
Nb ×2 at 0.2402 0.9639 0.2353
Nb ×2 at 0.2570 0.7071 0.7646
Cr ×2 at 0.2511 0.3498 0.0014
O ×2 at 0.5682 0.9846 0.1458
O ×2 at 0.9247 0.7958 0.8543
O ×2 at 0.0743 0.7149 0.1202
O ×2 at 0.4124 0.5530 0.8812
O ×2 at 0.9508 0.0917 0.3744
O ×2 at 0.5469 0.7035 0.6235
O ×2 at 0.8809 0.5523 0.3830
O ×2 at 0.6207 0.1579 0.6171
Volume 145.6 Å³ per formula unit, formation energy -36.48 eV per formula unit

---

### Li4Cu3Cr2Sb3O16
Space group P1 (No. 1), 28 atoms in the conventional cell
Cell: a = 5.881 Å, b = 6.047 Å, c = 9.352 Å, α = 91.92 °, β = 90.27 °, γ = 118.73 °
Li ×1 at 0.3311 0.6603 0.9037
Li ×1 at 0.0051 0.0103 0.0083
Li ×1 at 0.9040 0.8076 0.4542
Li ×1 at 0.6505 0.2978 0.3823
Cr ×1 at 0.3423 0.6822 0.4841
Cr ×1 at 0.6878 0.3747 0.9967
Cu ×1 at 0.6611 0.8436 0.2107
Cu ×1 at 0.1914 0.8551 0.2103
Cu ×1 at 0.8338 0.6672 0.7240
Sb ×1 at 0.1782 0.3579 0.2224
Sb ×1 at 0.8364 0.1724 0.7095
Sb ×1 at 0.3371 0.1694 0.7082
O ×1 at 0.6829 0.8428 0.6060
O ×1 at 0.4774 0.9453 0.3545
O ×1 at 0.3306 0.6689 0.1110
O ×1 at 0.0070 0.0142 0.2968
O ×1 at 0.0238 0.0423 0.8229
O ×1 at 0.1624 0.8425 0.6043
O ×1 at 0.4732 0.5005 0.3619
O ×1 at 0.0288 0.5057 0.3600
O ×1 at 0.8265 0.6735 0.0788
O ×1 at 0.1662 0.3326 0.6050
O ×1 at 0.9616 0.4785 0.8378
O ×1 at 0.5173 0.4729 0.8377
O ×1 at 0.6491 0.2979 0.5922
O ×1 at 0.8540 0.2186 0.0921
O ×1 at 0.5265 0.0480 0.8388
O ×1 at 0.3541 0.2174 0.0937
Volume 291.4 Å³ per formula unit, formation energy -47.51 eV per formula unit

---

### Zn3Co2Fe12O24
Space group Imm2 (No. 44), 82 atoms in the conventional cell
Cell: a = 5.923 Å, b = 17.783 Å, c = 8.395 Å
Zn ×2 at 0.5000 0.0000 0.4966
Zn ×4 at 0.0000 0.8355 0.0024
Fe ×4 at 0.2463 0.0000 0.8766
Fe ×8 at 0.7501 0.8341 0.3737
Fe ×4 at 0.0000 0.5804 0.6264
Fe ×4 at 0.0000 0.9181 0.6216
Fe ×4 at 0.5000 0.7514 0.1284
Co ×4 at 0.5000 0.8328 0.7501
O ×4 at 0.7701 0.0000 0.6342
O ×8 at 0.2718 0.8333 0.1364
O ×4 at 0.5000 0.5770 0.3602
O ×4 at 0.5000 0.9090 0.3655
O ×4 at 0.0000 0.7436 0.8665
O ×4 at 0.2185 0.5000 0.6005
O ×8 at 0.2385 0.8307 0.6219
O ×4 at 0.5000 0.9197 0.8729
O ×4 at 0.0000 0.7519 0.3851
O ×4 at 0.5000 0.5990 0.8977
Volume 442.1 Å³ per formula unit, formation energy -66.57 eV per formula unit

---

### Al2O3
Space group P1 (No. 1), 100 atoms in the conventional cell
Cell: a = 9.784 Å, b = 10.058 Å, c = 10.917 Å, α = 89.13 °, β = 89.72 °, γ = 86.16 °
Al: neighbours 4 to 6 O at 1.66–2.30 Å
O: neighbours 2 to 4 Al at 1.66–2.30 Å
Volume 53.6 Å³ per formula unit, formation energy -16.19 eV per formula unit

---

### Zr2O
Space group P312 (No. 149), 18 atoms in the conventional cell
Cell: a = 5.618 Å, c = 10.364 Å
Zr ×6 at 0.3340 0.3248 0.8711
Zr ×6 at 0.3334 0.3337 0.3740
O ×2 at 0.6667 0.3333 0.7433
O ×1 at 0.6667 0.3333 0.0000
O ×1 at 0.3333 0.6667 0.5000
O ×1 at 0.0000 0.0000 0.5000
O ×1 at 0.0000 0.0000 0.0000
Volume 47.2 Å³ per formula unit, formation energy -5.93 eV per formula unit

---

# Reactions of Cr2O3 with oxides of the pnictogens (±10 kJ/mol)

P: reaction P2O5 + Cr2O3 -> 2 CrPO4; energy per formula unit of product -108 kJ/mol. As: reaction As2O5 + Cr2O3 -> 2 CrAsO4; energy per formula unit of product -40 kJ/mol. Sb: reaction Sb2O5 + Cr2O3 -> 2 CrSbO4; energy per formula unit of product -72 kJ/mol.

---

# Reactions of As2O5 with oxides of the alkaline earth metals (±4 kcal/mol)

| element | reaction | reaction energy per formula unit formed (kcal/mol) |
| --- | --- | --- |
| Mg | 2 MgO + As2O5 → Mg2As2O7 | -52 |
| Ca | 2 CaO + As2O5 → Ca2As2O7 | -88 |
| Sr | 2 SrO + As2O5 → Sr2As2O7 | -113 |
| Ba | 2 BaO + As2O5 → Ba2As2O7 | -131 |

---

# Reactions of solids, 0 K

Ag2O + 9 H2O ⟶ 2 AgH9O5
Formation energies (kJ/mol): Ag2O −35; H2O −323; AgH9O5 −1399.
ΔE = 2×(−1399) − 1×(−35) − 9×(−323) = 144 ± 90 kJ/mol

5 Li2O + Ta2O5 ⟶ 2 Li5TaO5
Formation energies (kJ/mol): Li2O −601.0; Ta2O5 −2072.4; Li5TaO5 −2734.6.
ΔE = 2×(−2734.6) − 5×(−601.0) − 1×(−2072.4) ≈ −392 ± 40 kJ/mol

---

# Relaxed crystal structures (±1.2 kcal/mol per atom)

### DyMnO3
Space group Pnma (No. 62), 20 atoms in the conventional cell
Cell: a = 5.901 Å, b = 12.819 Å, c = 3.348 Å
Dy ×4 at 0.2255 0.2500 0.2523; neighbours 6 O at 2.21–2.25 Å
Mn ×4 at 0.0000 0.0000 0.0000; neighbours 4 O at 1.94–2.02 Å
O ×4 at 0.4745 0.2500 0.7457; neighbours 4 Dy at 2.21–2.24 Å
O ×8 at 0.2183 0.0758 0.3212; neighbours 2 Mn at 1.94–2.02 Å, 1 Dy at 2.25 Å
Volume 63.3 Å³ per formula unit, formation energy -308 kcal/mol

---

### H5P5N6Cl8O2
Space group P-1 (No. 2), 52 atoms in the conventional cell
Cell: a = 7.943 Å, b = 10.782 Å, c = 11.278 Å, α = 99.43 °, β = 100.24 °, γ = 100.62 °
P ×2 at 0.9496 0.7607 0.6586; neighbours 4 N at 1.58–1.70 Å
P ×2 at 0.2335 0.6433 0.7741; neighbours 2 N at 1.55–1.63 Å, 2 Cl at 1.98 Å
P ×2 at 0.0597 0.7850 0.9166; neighbours 2 N at 1.56–1.59 Å, 2 Cl at 1.98 Å
P ×2 at 0.3183 0.6820 0.3629; neighbours 1 O at 1.48 Å, 1 N at 1.57 Å, 2 Cl at 2.00–2.02 Å
P ×2 at 0.6186 0.8429 0.3088; neighbours 1 O at 1.47 Å, 1 N at 1.58 Å, 2 Cl at 2.01 Å
H ×2 at 0.1566 0.6617 0.5757; neighbours 1 N at 1.04 Å
H ×2 at 0.0456 0.9707 0.6410; neighbours 1 N at 1.02 Å
H ×2 at 0.9341 0.8709 0.5027; neighbours 1 N at 1.02 Å
H ×2 at 0.7683 0.5629 0.5626; neighbours 1 N at 1.02 Å
H ×2 at 0.6879 0.6908 0.5192; neighbours 1 N at 1.01 Å
N ×2 at 0.1177 0.6833 0.6582; neighbours 1 H at 1.04 Å, 2 P at 1.63–1.70 Å
N ×2 at 0.1860 0.6880 0.8997; neighbours 2 P at 1.55–1.59 Å
N ×2 at 0.9421 0.8050 0.7983; neighbours 2 P at 1.56–1.58 Å
N ×2 at 0.9700 0.8835 0.5957; neighbours 2 H at 1.02 Å, 1 P at 1.60 Å
N ×2 at 0.7876 0.6593 0.5660; neighbours 2 H at 1.01 Å, 1 P at 1.60 Å
N ×2 at 0.5167 0.7491 0.3790; neighbours 2 P at 1.57 Å
Cl ×2 at 0.2105 0.4543 0.7380; neighbours 1 P at 1.98 Å
Cl ×2 at 0.4855 0.7080 0.7773; neighbours 1 P at 1.99 Å
Cl ×2 at 0.9102 0.7265 0.0289; neighbours 1 P at 1.98 Å
Cl ×2 at 0.2054 0.9533 0.0159; neighbours 1 P at 2.00 Å
Cl ×2 at 0.1650 0.8063 0.3329; neighbours 1 P at 2.00 Å
Cl ×2 at 0.2407 0.5485 0.2047; neighbours 1 P at 2.02 Å
Cl ×2 at 0.5278 0.7852 0.1263; neighbours 1 P at 2.01 Å
Cl ×2 at 0.5544 0.0160 0.3409; neighbours 1 P at 2.02 Å
O ×2 at 0.2746 0.6189 0.4638; neighbours 1 P at 1.48 Å
O ×2 at 0.8109 0.8609 0.3380; neighbours 1 P at 1.47 Å
Volume 457.3 Å³ per formula unit, formation energy -468 kcal/mol

---

### Nb6O15F
Space group P-1 (No. 2), 44 atoms in the conventional cell
Cell: a = 3.956 Å, b = 8.905 Å, c = 16.789 Å, α = 90.34 °, β = 90.06 °, γ = 90.06 °
Nb ×2 at 0.9983 0.6847 0.7519; neighbours 5 O at 1.96–2.06 Å, 2 F at 1.98 Å
Nb ×2 at 0.9378 0.3897 0.6311; neighbours 6 O at 1.77–2.19 Å
Nb ×2 at 0.9363 0.3968 0.8739; neighbours 6 O at 1.81–2.18 Å
Nb ×2 at 0.0510 0.8002 0.5626; neighbours 6 O at 1.81–2.20 Å
Nb ×2 at 0.0606 0.8169 0.9409; neighbours 6 O at 1.78–2.18 Å
Nb ×2 at 0.0688 0.0545 0.7499; neighbours 6 O at 1.80–2.16 Å
O ×2 at 0.9838 0.4649 0.7499; neighbours 3 Nb at 1.96–2.18 Å
O ×2 at 0.0088 0.6201 0.6344; neighbours 3 Nb at 2.02–2.07 Å
O ×2 at 0.0001 0.6204 0.8655; neighbours 3 Nb at 1.99–2.17 Å
O ×2 at 0.0007 0.8700 0.6785; neighbours 3 Nb at 2.05–2.06 Å
O ×2 at 0.0083 0.8701 0.8229; neighbours 3 Nb at 2.03–2.07 Å
O ×2 at 0.0039 0.1895 0.6645; neighbours 2 Nb at 1.89 Å
O ×2 at 0.9999 0.1957 0.8337; neighbours 2 Nb at 1.90–1.93 Å
O ×2 at 0.9988 0.3396 0.5192; neighbours 2 Nb at 1.86–1.94 Å
O ×2 at 0.9879 0.3375 0.9802; neighbours 2 Nb at 1.87–1.92 Å
O ×2 at 0.4902 0.4032 0.6311; neighbours 2 Nb at 1.77–2.19 Å
O ×2 at 0.4810 0.4001 0.8670; neighbours 2 Nb at 1.81–2.16 Å
O ×1 at 0.0000 0.0000 0.5000; neighbours 2 Nb at 2.08 Å
O ×1 at 0.0000 0.0000 0.0000; neighbours 2 Nb at 1.92 Å
O ×2 at 0.5020 0.8358 0.5586; neighbours 2 Nb at 1.81–2.20 Å
O ×2 at 0.5097 0.8182 0.9349; neighbours 2 Nb at 1.78–2.18 Å
O ×2 at 0.5228 0.0497 0.7550; neighbours 2 Nb at 1.80–2.16 Å
F ×2 at 0.4989 0.6923 0.7485; neighbours 2 Nb at 1.98 Å
Volume 295.7 Å³ per formula unit, formation energy -1367 kcal/mol

---

### K3ZrH2SO5F5
Space group P2_1/c (No. 14), 68 atoms in the conventional cell
Cell: a = 6.646 Å, b = 16.596 Å, c = 10.884 Å, β = 127.42 °
K ×4 at 0.7933 0.1629 0.1853; neighbours 5 F at 2.65–2.78 Å, 4 O at 2.80–3.51 Å
K ×4 at 0.0852 0.3834 0.4557; neighbours 4 F at 2.55–3.41 Å, 5 O at 2.68–2.94 Å
K ×4 at 0.5654 0.3814 0.9698; neighbours 5 F at 2.71–2.92 Å, 4 O at 2.84–2.91 Å
Zr ×4 at 0.7243 0.6935 0.8007; neighbours 5 F at 2.00–2.04 Å, 2 O at 2.25–2.32 Å
H ×4 at 0.9845 0.9911 0.3025; neighbours 1 O at 0.97 Å
H ×4 at 0.0991 0.0512 0.4354; neighbours 1 O at 0.97 Å
S ×4 at 0.5255 0.0387 0.8294; neighbours 4 O at 1.45–1.51 Å
O ×4 at 0.6846 0.9209 0.1770; neighbours 1 S at 1.51 Å, 1 Zr at 2.25 Å, 2 K at 2.74–3.51 Å
O ×4 at 0.4600 0.5925 0.7759; neighbours 1 S at 1.50 Å, 1 Zr at 2.32 Å, 2 K at 2.91–2.92 Å
O ×4 at 0.2400 0.5419 0.5141; neighbours 1 S at 1.45 Å, 3 K at 2.68–2.86 Å
O ×4 at 0.4551 0.9570 0.7713; neighbours 1 S at 1.45 Å, 3 K at 2.80–2.94 Å
O ×4 at 0.8621 0.5211 0.1242; neighbours 2 H at 0.97 Å, 3 K at 2.84–3.05 Å
F ×4 at 0.0097 0.8082 0.2809; neighbours 1 Zr at 2.04 Å, 3 K at 2.57–2.74 Å
F ×4 at 0.8029 0.6886 0.3034; neighbours 1 Zr at 2.02 Å, 3 K at 2.55–2.71 Å
F ×4 at 0.6116 0.7396 0.9216; neighbours 1 Zr at 2.02 Å, 3 K at 2.72–2.92 Å
F ×4 at 0.0118 0.1384 0.4956; neighbours 1 Zr at 2.03 Å, 2 K at 2.78–2.82 Å
F ×4 at 0.5990 0.2221 0.9045; neighbours 1 Zr at 2.00 Å, 3 K at 2.68–3.41 Å
Volume 238.3 Å³ per formula unit, formation energy -1036 kcal/mol

---

# Reactions of SiO2 with oxides of the alkali metals (±20 kJ/mol)

- Li: reaction 3 Li2O + 2 SiO2 → Li6Si2O7, energy per formula unit of product -310 kJ/mol, change in volume -2.7 %
- Na: reaction 3 Na2O + 2 SiO2 → Na6Si2O7, energy per formula unit of product -524 kJ/mol, change in volume -3.1 %
- K: reaction 3 K2O + 2 SiO2 → K6Si2O7, energy per formula unit of product -681 kJ/mol, change in volume -5.9 %
- Rb: reaction 3 Rb2O + 2 SiO2 → Rb6Si2O7, energy per formula unit of product -701 kJ/mol, change in volume -6.6 %
- Cs: reaction 3 Cs2O + 2 SiO2 → Cs6Si2O7, energy per formula unit of product -644 kJ/mol, change in volume -10.7 %